# Crystal structures (computed, ±1.5 kcal/mol per atom)

KHCO3
Space group P2_1/c (No. 14), 24 atoms in the conventional cell
Cell: a = 3.625 Å, b = 5.581 Å, c = 15.056 Å, β = 103.43 °
K ×4 at 0.7947 0.4625 0.1664; neighbours 8 O at 2.67–2.99 Å
H ×4 at 0.0520 0.8048 0.0165; neighbours 1 O at 1.00 Å
C ×4 at 0.3567 0.9736 0.1199; neighbours 3 O at 1.25–1.35 Å
O ×4 at 0.5976 0.9513 0.1936; neighbours 1 C at 1.25 Å, 4 K at 2.67–2.99 Å
O ×4 at 0.2267 0.1687 0.0833; neighbours 1 C at 1.26 Å, 2 K at 2.70–2.76 Å
O ×4 at 0.2267 0.7672 0.0766; neighbours 1 H at 1.00 Å, 1 C at 1.35 Å, 2 K at 2.77–2.86 Å
Volume 74.1 Å³ per formula unit, formation energy -236 kcal/mol

K4Re2H3C8O18
Space group P-1 (No. 2), 70 atoms in the conventional cell
Cell: a = 8.767 Å, b = 9.313 Å, c = 13.597 Å, α = 80.13 °, β = 77.39 °, γ = 64.27 °
K ×2 at 0.9383 0.3693 0.4029; neighbours 8 O at 2.66–3.21 Å
K ×2 at 0.3509 0.8942 0.3578; neighbours 9 O at 2.58–3.41 Å
K ×2 at 0.2700 0.6242 0.9058; neighbours 7 O at 2.74–3.19 Å, 1 H at 2.84 Å
K ×2 at 0.7256 0.8397 0.0964; neighbours 6 O at 2.58–3.35 Å, 1 H at 2.79 Å
Re ×2 at 0.7015 0.5289 0.7326; neighbours 6 O at 1.93–2.09 Å, 1 Re at 2.34 Å
Re ×2 at 0.9002 0.2621 0.7493; neighbours 6 O at 1.93–2.10 Å, 1 Re at 2.34 Å
H ×2 at 0.0256 0.4722 0.0195
H ×2 at 0.2280 0.4317 0.7680; neighbours 1 K at 2.79 Å
H ×2 at 0.3193 0.4217 0.7568; neighbours 1 K at 2.84 Å
C ×2 at 0.6065 0.6276 0.5358; neighbours 2 O at 1.22–1.30 Å, 1 C at 1.55 Å
C ×2 at 0.4337 0.6823 0.6098; neighbours 2 O at 1.22–1.29 Å, 1 C at 1.55 Å
C ×2 at 0.8618 0.8586 0.4290; neighbours 2 O at 1.21–1.31 Å, 1 C at 1.54 Å
C ×2 at 0.6334 0.8106 0.8270; neighbours 2 O at 1.22–1.29 Å, 1 C at 1.55 Å
C ×2 at 0.6199 0.6831 0.9138; neighbours 2 O at 1.22–1.30 Å, 1 C at 1.55 Å
C ×2 at 0.8451 0.1066 0.9444; neighbours 2 O at 1.22–1.29 Å, 1 C at 1.55 Å
C ×2 at 0.8970 0.9773 0.8707; neighbours 2 O at 1.23–1.29 Å, 1 C at 1.55 Å
C ×2 at 0.7498 0.9125 0.3450; neighbours 2 O at 1.21–1.30 Å, 1 C at 1.54 Å
O ×2 at 0.6116 0.6446 0.4445; neighbours 1 C at 1.22 Å, 2 K at 2.76–2.92 Å
O ×2 at 0.6940 0.7546 0.7399; neighbours 1 C at 1.29 Å, 1 Re at 2.09 Å, 2 K at 3.20 Å
O ×2 at 0.8020 0.8890 0.5160; neighbours 1 C at 1.21 Å, 2 K at 2.58–2.76 Å
O ×2 at 0.9425 0.4511 0.7420; neighbours 2 Re at 1.93 Å, 1 K at 2.69 Å
O ×2 at 0.4495 0.6524 0.7044; neighbours 1 C at 1.29 Å, 1 Re at 2.09 Å, 1 K at 2.88 Å
O ×2 at 0.9055 0.0314 0.7770; neighbours 1 C at 1.29 Å, 1 Re at 2.10 Å, 1 K at 2.98 Å
O ×2 at 0.6182 0.5587 0.8837; neighbours 1 C at 1.30 Å, 1 Re at 2.05 Å, 2 K at 2.80–3.19 Å
O ×2 at 0.0248 0.7735 0.3995; neighbours 1 C at 1.31 Å, 1 Re at 2.02 Å, 2 K at 2.81–3.41 Å
O ×2 at 0.9286 0.8382 0.9040; neighbours 1 C at 1.23 Å, 2 K at 2.79–2.82 Å
O ×2 at 0.6595 0.3394 0.7408; neighbours 2 Re at 1.93 Å, 1 K at 2.79 Å
O ×2 at 0.8369 0.8631 0.2575; neighbours 1 C at 1.30 Å, 1 Re at 2.07 Å, 1 K at 2.66 Å
O ×2 at 0.8640 0.2352 0.9035; neighbours 1 C at 1.29 Å, 1 Re at 2.04 Å, 2 K at 2.88–3.35 Å
O ×2 at 0.2059 0.9142 0.9654; neighbours 1 C at 1.22 Å, 2 K at 2.58–2.74 Å
O ×2 at 0.5878 0.9491 0.8442; neighbours 1 C at 1.22 Å, 2 K at 2.64–2.94 Å
O ×2 at 0.7429 0.5598 0.5789; neighbours 1 C at 1.30 Å, 1 Re at 2.03 Å, 2 K at 2.97–3.20 Å
O ×2 at 0.5965 0.9901 0.3629; neighbours 1 C at 1.21 Å, 1 K at 2.68 Å
O ×2 at 0.2989 0.7441 0.5765; neighbours 1 C at 1.22 Å, 2 K at 2.66–3.09 Å
O ×2 at 0.6111 0.6980 0.0025; neighbours 1 C at 1.22 Å, 2 K at 2.58–2.87 Å
Volume 486.1 Å³ per formula unit, formation energy -1107 kcal/mol

KH3C2S2O
Space group P-1 (No. 2), 54 atoms in the conventional cell
Cell: a = 6.498 Å, b = 10.319 Å, c = 13.256 Å, α = 70.69 °, β = 82.38 °, γ = 83.83 °
K ×2 at 0.8393 0.4318 0.4033; neighbours 2 O at 2.74–3.07 Å, 7 S at 3.17–3.78 Å
K ×2 at 0.2390 0.4501 0.1329; neighbours 1 O at 2.79 Å, 7 S at 3.22–3.60 Å
K ×2 at 0.4175 0.8597 0.6745; neighbours 1 O at 2.71 Å, 7 S at 3.16–3.75 Å
H ×2 at 0.1666 0.1573 0.6941; neighbours 1 C at 1.09 Å
H ×2 at 0.7599 0.0537 0.0960; neighbours 1 C at 1.09 Å
H ×2 at 0.5265 0.2265 0.7730; neighbours 1 C at 1.09 Å
H ×2 at 0.0930 0.7999 0.3434; neighbours 1 C at 1.09 Å
H ×2 at 0.0194 0.9768 0.0999; neighbours 1 C at 1.09 Å
H ×2 at 0.0239 0.8445 0.9710; neighbours 1 C at 1.09 Å
H ×2 at 0.9189 0.9057 0.4033; neighbours 1 C at 1.09 Å
H ×2 at 0.7137 0.2025 0.8666; neighbours 1 C at 1.09 Å
H ×2 at 0.5426 0.8548 0.0868; neighbours 1 C at 1.09 Å
C ×2 at 0.9217 0.0699 0.0978; neighbours 3 H at 1.09 Å, 1 O at 1.44 Å
C ×2 at 0.9313 0.8210 0.3706; neighbours 3 H at 1.09 Å, 1 O at 1.44 Å
C ×2 at 0.6769 0.6867 0.5016; neighbours 1 O at 1.35 Å, 2 S at 1.69 Å
C ×2 at 0.5500 0.2227 0.8538; neighbours 3 H at 1.09 Å, 1 O at 1.44 Å
C ×2 at 0.8937 0.8702 0.7802; neighbours 1 O at 1.35 Å, 2 S at 1.68–1.70 Å
C ×2 at 0.2995 0.4106 0.8555; neighbours 1 O at 1.34 Å, 2 S at 1.68–1.70 Å
S ×2 at 0.3520 0.4568 0.3899; neighbours 1 C at 1.70 Å, 5 K at 3.17–3.75 Å
S ×2 at 0.0841 0.1655 0.3373; neighbours 1 C at 1.70 Å, 4 K at 3.21–3.41 Å
S ×2 at 0.8804 0.6720 0.1751; neighbours 1 C at 1.68 Å, 2 K at 3.21 Å
S ×2 at 0.7415 0.4311 0.1284; neighbours 1 C at 1.70 Å, 5 K at 3.24–3.78 Å
S ×2 at 0.5136 0.1941 0.5491; neighbours 1 C at 1.69 Å, 3 K at 3.16–3.38 Å
S ×2 at 0.6739 0.8698 0.8629; neighbours 1 C at 1.68 Å, 2 K at 3.22–3.27 Å
O ×2 at 0.9254 0.1002 0.1957; neighbours 2 C at 1.35–1.44 Å, 1 K at 2.71 Å
O ×2 at 0.8749 0.6969 0.4548; neighbours 2 C at 1.35–1.44 Å, 2 K at 2.74–3.07 Å
O ×2 at 0.5055 0.6449 0.1323; neighbours 2 C at 1.34–1.44 Å, 1 K at 2.79 Å
Volume 138.3 Å³ per formula unit, formation energy -103 kcal/mol

K2UH6C4SeO15
Space group P-1 (No. 2), 58 atoms in the conventional cell
Cell: a = 6.766 Å, b = 8.856 Å, c = 12.301 Å, α = 95.21 °, β = 90.65 °, γ = 92.46 °
K ×2 at 0.8373 0.9885 0.2421; neighbours 8 O at 2.61–3.05 Å
K ×2 at 0.7920 0.4921 0.3441; neighbours 9 O at 2.72–3.23 Å
U ×2 at 0.6963 0.7547 0.7239; neighbours 7 O at 1.79–2.42 Å
H ×2 at 0.8249 0.2412 0.5337; neighbours 1 O at 1.00 Å
H ×2 at 0.6764 0.5918 0.1014; neighbours 1 O at 0.98 Å
H ×2 at 0.5615 0.4347 0.1011; neighbours 1 O at 0.97 Å
H ×2 at 0.8233 0.4007 0.0285; neighbours 1 O at 1.03 Å
H ×2 at 0.9001 0.3425 0.8991; neighbours 1 O at 1.03 Å
H ×2 at 0.8551 0.2202 0.9941; neighbours 1 O at 1.02 Å
C ×2 at 0.7472 0.9618 0.9566; neighbours 2 O at 1.24–1.26 Å, 1 C at 1.55 Å
C ×2 at 0.6756 0.8042 0.9897; neighbours 2 O at 1.23–1.27 Å, 1 C at 1.55 Å
C ×2 at 0.7155 0.8078 0.4692; neighbours 2 O at 1.23–1.28 Å, 1 C at 1.55 Å
C ×2 at 0.7652 0.9679 0.5262; neighbours 2 O at 1.24–1.27 Å, 1 C at 1.55 Å
Se ×2 at 0.7189 0.3312 0.7001; neighbours 3 O at 1.66–1.76 Å
O ×2 at 0.9567 0.7244 0.7306; neighbours 1 U at 1.79 Å, 2 K at 2.72–2.84 Å
O ×2 at 0.4373 0.7885 0.7182; neighbours 1 U at 1.79 Å, 2 K at 2.78–2.91 Å
O ×2 at 0.7684 0.9703 0.8555; neighbours 1 C at 1.26 Å, 1 U at 2.42 Å, 1 K at 2.96 Å
O ×2 at 0.6463 0.7045 0.9091; neighbours 1 C at 1.27 Å, 1 U at 2.39 Å
O ×2 at 0.7802 0.0663 0.0299; neighbours 1 C at 1.24 Å, 1 K at 2.79 Å
O ×2 at 0.6549 0.7847 0.0868; neighbours 1 C at 1.23 Å, 1 K at 2.75 Å
O ×2 at 0.7720 0.9756 0.6299; neighbours 1 C at 1.27 Å, 1 U at 2.40 Å, 1 K at 3.05 Å
O ×2 at 0.6960 0.7039 0.5342; neighbours 1 C at 1.28 Å, 1 U at 2.34 Å, 1 K at 2.96 Å
O ×2 at 0.6999 0.7888 0.3693; neighbours 1 C at 1.23 Å, 2 K at 2.61–2.72 Å
O ×2 at 0.7949 0.0743 0.4690; neighbours 1 C at 1.24 Å, 1 K at 2.85 Å
O ×2 at 0.8359 0.3451 0.5737; neighbours 1 H at 1.00 Å, 1 Se at 1.76 Å, 2 K at 2.97–3.23 Å
O ×2 at 0.9160 0.3615 0.7815; neighbours 1 Se at 1.66 Å, 1 K at 2.86 Å
O ×2 at 0.6129 0.5009 0.7072; neighbours 1 Se at 1.69 Å, 1 U at 2.28 Å, 1 K at 2.81 Å
O ×2 at 0.6930 0.4837 0.1086; neighbours 2 H at 0.97 Å, 1 K at 2.96 Å
O ×2 at 0.9063 0.3266 0.9812; neighbours 3 H at 1.02–1.03 Å
Volume 366.6 Å³ per formula unit, formation energy -1069 kcal/mol

KH27Si4C9O3
Space group R-3 (No. 148), 1056 atoms in the conventional cell
Cell: a = 15.002 Å, c = 63.385 Å
K ×18 at 0.8259 0.8276 0.2366
K ×6 at 0.0000 0.0000 0.2910
Si ×18 at 0.1526 0.8040 0.2767
Si ×18 at 0.8996 0.7199 0.2984
Si ×18 at 0.9235 0.6431 0.2462
Si ×18 at 0.8420 0.9426 0.1832
Si ×18 at 0.9950 0.7869 0.2677
Si ×6 at 0.0000 0.0000 0.1995
H ×18 at 0.2490 0.7097 0.2817
H ×18 at 0.1167 0.6307 0.2874
H ×18 at 0.1590 0.6540 0.2609
H ×18 at 0.1782 0.9225 0.3068
H ×18 at 0.1598 0.8028 0.3156
H ×18 at 0.2799 0.8956 0.3053
H ×18 at 0.8701 0.6069 0.3294
H ×18 at 0.9254 0.5743 0.3084
H ×18 at 0.0031 0.6835 0.3241
H ×18 at 0.7333 0.6792 0.2813
H ×18 at 0.7394 0.5665 0.2862
H ×18 at 0.7131 0.6273 0.3071
H ×18 at 0.8402 0.4519 0.2454
H ×18 at 0.9294 0.5049 0.2663
H ×18 at 0.8062 0.4913 0.2689
H ×18 at 0.0602 0.7269 0.2187
H ×18 at 0.0695 0.6283 0.2320
H ×18 at 0.9749 0.5961 0.2123
H ×18 at 0.8188 0.0850 0.1979
H ×18 at 0.8476 0.1010 0.1706
H ×18 at 0.7224 0.0116 0.1791
H ×18 at 0.7448 0.8753 0.1495
H ×18 at 0.8786 0.9497 0.1449
H ×18 at 0.8245 0.8218 0.1542
H ×18 at 0.3409 0.8417 0.2506
H ×18 at 0.3824 0.9745 0.2474
H ×18 at 0.3751 0.9237 0.2729
H ×18 at 0.2829 0.4823 0.0108
H ×18 at 0.2198 0.5523 0.0045
H ×18 at 0.1509 0.4163 0.0036
H ×18 at 0.7010 0.4986 0.2314
H ×18 at 0.7083 0.5888 0.2123
H ×18 at 0.7915 0.5375 0.2104
H ×18 at 0.6477 0.7315 0.1787
H ×18 at 0.6088 0.7330 0.2051
H ×18 at 0.6184 0.8271 0.1870
C ×18 at 0.3382 0.9072 0.2574
C ×18 at 0.2254 0.4845 0.0005
C ×18 at 0.7533 0.5636 0.2215
C ×18 at 0.6530 0.7811 0.1918
C ×18 at 0.1714 0.6890 0.2765
C ×18 at 0.1967 0.8622 0.3036
C ×18 at 0.9276 0.6388 0.3168
C ×18 at 0.7581 0.6413 0.2927
C ×18 at 0.8689 0.5105 0.2578
C ×18 at 0.0156 0.6496 0.2252
C ×18 at 0.8041 0.0445 0.1828
C ×18 at 0.8203 0.8921 0.1554
O ×18 at 0.2354 0.8872 0.2586
O ×18 at 0.9212 0.8246 0.3124
O ×18 at 0.8253 0.6470 0.2340
O ×18 at 0.7566 0.8441 0.1983
Volume 514.8 Å³ per formula unit, formation energy -390 kcal/mol

K5TbH8C8O16
Space group C2/c (No. 15), 152 atoms in the conventional cell
Cell: a = 11.799 Å, b = 11.827 Å, c = 14.394 Å, β = 109.04 °
K ×4 at 0.0000 0.0000 0.0000; neighbours 10 O at 2.70–3.52 Å
K ×8 at 0.5988 0.8015 0.9856; neighbours 9 O at 2.77–3.44 Å
K ×8 at 0.3064 0.9018 0.9995; neighbours 10 O at 2.66–3.33 Å
Tb ×4 at 0.5000 0.3018 0.7500; neighbours 8 O at 2.37–2.42 Å
H ×8 at 0.2959 0.7048 0.7694; neighbours 1 C at 1.10 Å
H ×8 at 0.6104 0.0339 0.7517; neighbours 1 C at 1.10 Å
H ×8 at 0.1086 0.0681 0.7439; neighbours 1 C at 1.10 Å
H ×8 at 0.2779 0.8963 0.7449; neighbours 1 C at 1.10 Å
C ×8 at 0.2917 0.7122 0.8443; neighbours 1 H at 1.10 Å, 2 O at 1.25–1.27 Å
C ×8 at 0.5670 0.0495 0.6727; neighbours 1 H at 1.10 Å, 2 O at 1.24–1.27 Å
C ×8 at 0.1296 0.0558 0.8236; neighbours 1 H at 1.10 Å, 2 O at 1.24–1.27 Å
C ×8 at 0.2209 0.8939 0.6674; neighbours 1 H at 1.10 Å, 2 O at 1.24–1.27 Å
O ×8 at 0.6929 0.2450 0.8518; neighbours 1 C at 1.27 Å, 1 Tb at 2.37 Å, 2 K at 2.75–2.81 Å
O ×8 at 0.3823 0.6886 0.9155; neighbours 1 C at 1.25 Å, 4 K at 2.70–3.06 Å
O ×8 at 0.5195 0.1461 0.6495; neighbours 1 C at 1.27 Å, 1 Tb at 2.40 Å, 2 K at 2.79–2.87 Å
O ×8 at 0.1802 0.1337 0.8796; neighbours 1 C at 1.24 Å, 4 K at 2.80–3.52 Å
O ×8 at 0.0987 0.9609 0.8490; neighbours 1 C at 1.27 Å, 1 Tb at 2.42 Å, 2 K at 2.78–2.82 Å
O ×8 at 0.6147 0.3577 0.6500; neighbours 1 C at 1.27 Å, 1 Tb at 2.37 Å, 2 K at 2.72–2.98 Å
O ×8 at 0.2634 0.9273 0.6038; neighbours 1 C at 1.24 Å, 4 K at 2.66–3.44 Å
O ×8 at 0.5677 0.9727 0.6139; neighbours 1 C at 1.24 Å, 4 K at 2.67–3.33 Å
Volume 474.7 Å³ per formula unit, formation energy -1315 kcal/mol